# Crystal structures (calculated, ±3 kJ/mol per atom)

### Li3Mn4B4O12
Space group P-1 (No. 2), 46 atoms in the conventional cell
Cell: a = 5.165 Å, b = 7.988 Å, c = 11.590 Å, α = 103.57 °, β = 91.09 °, γ = 91.01 °
Li ×2 at 0.3578 0.7418 0.0314; neighbours 4 O at 1.88–1.99 Å
Li ×2 at 0.8352 0.2163 0.2668; neighbours 4 O at 1.85–1.97 Å
Li ×2 at 0.3519 0.7387 0.5272; neighbours 4 O at 1.91–2.07 Å
Mn ×2 at 0.1715 0.4671 0.1107; neighbours 6 O at 2.07–2.46 Å
Mn ×2 at 0.3160 0.0953 0.1678; neighbours 5 O at 1.91–2.03 Å
Mn ×2 at 0.6797 0.8917 0.3161; neighbours 6 O at 2.13–2.47 Å
Mn ×2 at 0.8421 0.5769 0.4044; neighbours 5 O at 2.06–2.27 Å
B ×2 at 0.8301 0.9162 0.0674; neighbours 3 O at 1.36–1.41 Å
B ×2 at 0.7011 0.5895 0.1595; neighbours 3 O at 1.36–1.38 Å
B ×2 at 0.3320 0.4097 0.3382; neighbours 3 O at 1.36–1.40 Å
B ×2 at 0.1787 0.1046 0.4128; neighbours 3 O at 1.36–1.40 Å
O ×2 at 0.0916 0.9041 0.0782; neighbours 1 B at 1.36 Å, 1 Li at 1.90 Å, 1 Mn at 1.98 Å
O ×2 at 0.3090 0.1895 0.0292; neighbours 1 B at 1.41 Å, 2 Mn at 1.93–2.33 Å, 1 Li at 1.99 Å
O ×2 at 0.7794 0.4663 0.0629; neighbours 1 B at 1.38 Å, 1 Li at 1.88 Å, 2 Mn at 2.09–2.22 Å
O ×2 at 0.4578 0.6532 0.1715; neighbours 1 B at 1.36 Å, 1 Li at 1.98 Å, 2 Mn at 2.07–2.47 Å
O ×2 at 0.8854 0.6596 0.2465; neighbours 1 B at 1.38 Å, 3 Mn at 2.10–2.46 Å
O ×2 at 0.3290 0.0288 0.3158; neighbours 1 B at 1.40 Å, 2 Mn at 1.91–2.13 Å
O ×2 at 0.6898 0.0189 0.1561; neighbours 1 B at 1.38 Å, 1 Li at 1.92 Å, 2 Mn at 2.03–2.32 Å
O ×2 at 0.1659 0.3184 0.2469; neighbours 1 B at 1.40 Å, 1 Li at 1.92 Å, 2 Mn at 1.98–2.19 Å
O ×2 at 0.5880 0.3742 0.3317; neighbours 1 B at 1.36 Å, 2 Li at 1.85–2.07 Å, 1 Mn at 2.07 Å
O ×2 at 0.2249 0.5236 0.4306; neighbours 1 B at 1.37 Å, 1 Li at 1.91 Å, 2 Mn at 2.06–2.27 Å
O ×2 at 0.6853 0.8152 0.4840; neighbours 1 B at 1.39 Å, 1 Li at 1.93 Å, 2 Mn at 2.09–2.17 Å
O ×2 at 0.9171 0.1117 0.4011; neighbours 1 B at 1.36 Å, 2 Li at 1.92–1.97 Å, 1 Mn at 2.15 Å
Volume 232.3 Å³ per formula unit, formation energy -5384 kJ/mol

### Li7Mn8B8O24
Space group P1 (No. 1), 47 atoms in the conventional cell
Cell: a = 5.161 Å, b = 8.998 Å, c = 11.247 Å, α = 68.50 °, β = 77.57 °, γ = 89.29 °
Li ×1 at 0.0305 0.0338 0.0910; neighbours 4 O at 1.88–1.99 Å
Li ×1 at 0.2701 0.2430 0.3335; neighbours 4 O at 1.85–1.97 Å
Li ×1 at 0.5228 0.5417 0.0641; neighbours 4 O at 1.92–2.08 Å
Li ×1 at 0.2999 0.2881 0.5832; neighbours 4 O at 1.89–2.04 Å
Li ×1 at 0.7197 0.7159 0.3931; neighbours 4 O at 1.87–2.07 Å
Li ×1 at 0.7992 0.7881 0.5955; neighbours 4 O at 1.86–2.15 Å
Li ×1 at 0.9803 0.0040 0.8425; neighbours 4 O at 1.88–2.09 Å
Mn ×1 at 0.2451 0.5649 0.3631; neighbours 5 O at 2.07–2.23 Å
Mn ×1 at 0.2773 0.9423 0.6205; neighbours 5 O at 2.06–2.24 Å
Mn ×1 at 0.5317 0.8522 0.1179; neighbours 5 O at 2.03–2.22 Å
Mn ×1 at 0.4729 0.1618 0.8697; neighbours 5 O at 2.04–2.25 Å
Mn ×1 at 0.7414 0.0602 0.3706; neighbours 5 O at 2.03–2.22 Å
Mn ×1 at 0.9989 0.3554 0.1246; neighbours 5 O at 1.88–2.04 Å
Mn ×1 at 0.7742 0.4430 0.6309; neighbours 5 O at 2.05–2.36 Å
Mn ×1 at 0.9921 0.6496 0.8631; neighbours 5 O at 2.04–2.34 Å
B ×1 at 0.0315 0.6848 0.1240; neighbours 3 O at 1.35–1.40 Å
B ×1 at 0.2348 0.8921 0.3731; neighbours 3 O at 1.36–1.40 Å
B ×1 at 0.5127 0.1872 0.1270; neighbours 3 O at 1.36–1.41 Å
B ×1 at 0.2867 0.6148 0.6099; neighbours 3 O at 1.36–1.39 Å
B ×1 at 0.4807 0.8206 0.8709; neighbours 3 O at 1.35–1.40 Å
B ×1 at 0.7361 0.3944 0.3681; neighbours 3 O at 1.36–1.42 Å
B ×1 at 0.7712 0.1129 0.6258; neighbours 3 O at 1.37–1.39 Å
B ×1 at 0.9541 0.3028 0.8913; neighbours 3 O at 1.36–1.41 Å
O ×1 at 0.0276 0.1166 0.6397; neighbours 1 B at 1.37 Å, 2 Li at 1.93–2.09 Å, 1 Mn at 2.06 Å
O ×1 at 0.2793 0.6508 0.1527; neighbours 1 B at 1.39 Å, 1 Li at 1.92 Å, 2 Mn at 2.11–2.17 Å
O ×1 at 0.1131 0.7126 0.6545; neighbours 1 B at 1.39 Å, 1 Li at 1.91 Å, 2 Mn at 2.11–2.15 Å
O ×1 at 0.4008 0.0801 0.0893; neighbours 1 B at 1.36 Å, 1 Li at 1.96 Å, 2 Mn at 2.08–2.25 Å
O ×1 at 0.3824 0.3156 0.1407; neighbours 1 B at 1.37 Å, 2 Li at 1.97 Å, 1 Mn at 2.04 Å
O ×1 at 0.1832 0.4951 0.5799; neighbours 1 B at 1.38 Å, 1 Li at 1.94 Å, 2 Mn at 2.08–2.23 Å
O ×1 at 0.0531 0.4060 0.9430; neighbours 1 B at 1.41 Å, 2 Mn at 1.88–2.09 Å
O ×1 at 0.0692 0.1631 0.9012; neighbours 1 B at 1.36 Å, 2 Li at 1.88–1.99 Å, 1 Mn at 2.04 Å
O ×1 at 0.3339 0.0141 0.4035; neighbours 1 B at 1.40 Å, 1 Li at 1.97 Å, 2 Mn at 2.08–2.24 Å
O ×1 at 0.4065 0.7919 0.3327; neighbours 1 B at 1.38 Å, 1 Li at 1.91 Å, 2 Mn at 2.10–2.22 Å
O ×1 at 0.2392 0.8507 0.8327; neighbours 1 B at 1.40 Å, 1 Li at 1.92 Å, 2 Mn at 2.11–2.19 Å
O ×1 at 0.4690 0.3659 0.3876; neighbours 1 B at 1.36 Å, 2 Li at 1.85–2.04 Å, 1 Mn at 2.08 Å
O ×1 at 0.5544 0.6401 0.5921; neighbours 1 B at 1.36 Å, 2 Li at 1.86–2.07 Å, 1 Mn at 2.05 Å
O ×1 at 0.7658 0.1630 0.1564; neighbours 1 B at 1.41 Å, 1 Li at 1.98 Å, 2 Mn at 2.00–2.22 Å
O ×1 at 0.5978 0.2191 0.6560; neighbours 1 B at 1.38 Å, 1 Li at 1.89 Å, 2 Mn at 2.12–2.21 Å
O ×1 at 0.6836 0.0026 0.5803; neighbours 1 B at 1.39 Å, 1 Li at 1.97 Å, 2 Mn at 2.08–2.17 Å
O ×1 at 0.8999 0.5747 0.0912; neighbours 1 B at 1.40 Å, 2 Mn at 1.95–2.34 Å, 1 Li at 2.08 Å
O ×1 at 0.9192 0.8203 0.1265; neighbours 1 B at 1.35 Å, 1 Li at 1.88 Å, 1 Mn at 2.03 Å
O ×1 at 0.5962 0.6822 0.8793; neighbours 1 B at 1.35 Å, 1 Li at 1.95 Å, 1 Mn at 2.04 Å
O ×1 at 0.5994 0.9339 0.9039; neighbours 1 B at 1.39 Å, 1 Li at 1.97 Å, 2 Mn at 2.07–2.19 Å
O ×1 at 0.8416 0.5059 0.4034; neighbours 1 B at 1.36 Å, 1 Li at 1.96 Å, 2 Mn at 2.07–2.36 Å
O ×1 at 0.9111 0.3002 0.3140; neighbours 1 B at 1.42 Å, 2 Mn at 1.95–2.15 Å, 1 Li at 1.95 Å
O ×1 at 0.7437 0.3475 0.8347; neighbours 1 B at 1.36 Å, 2 Mn at 2.06–2.10 Å
O ×1 at 0.9669 0.8702 0.3881; neighbours 1 B at 1.36 Å, 2 Li at 1.87–2.15 Å, 1 Mn at 2.03 Å
Volume 473.3 Å³ per formula unit, formation energy -11139 kJ/mol

### LiMn2B2O6
Space group Cc (No. 9), 132 atoms in the conventional cell
Cell: a = 5.173 Å, b = 27.116 Å, c = 10.088 Å, β = 91.32 °
Li ×4 at 0.8828 0.3383 0.3487; neighbours 4 O at 1.89–2.26 Å
Li ×4 at 0.8476 0.3299 0.8143; neighbours 4 O at 1.85–2.05 Å
Li ×4 at 0.6209 0.4947 0.0813; neighbours 4 O at 1.88–2.06 Å
Mn ×4 at 0.3254 0.3855 0.8616; neighbours 5 O at 2.04–2.21 Å
Mn ×4 at 0.1442 0.4323 0.1294; neighbours 5 O at 1.90–2.04 Å
Mn ×4 at 0.1725 0.2131 0.6168; neighbours 5 O at 2.00–2.28 Å
Mn ×4 at 0.8478 0.4543 0.3764; neighbours 5 O at 2.01–2.18 Å
Mn ×4 at 0.8723 0.2306 0.8701; neighbours 5 O at 1.89–1.99 Å
Mn ×4 at 0.6501 0.3932 0.6175; neighbours 5 O at 1.91–2.01 Å
B ×4 at 0.3478 0.3838 0.3753; neighbours 3 O at 1.34–1.42 Å
B ×4 at 0.1701 0.2232 0.1210; neighbours 3 O at 1.34–1.40 Å
B ×4 at 0.1519 0.4525 0.6240; neighbours 3 O at 1.34–1.42 Å
B ×4 at 0.8437 0.2244 0.3645; neighbours 3 O at 1.34–1.40 Å
B ×4 at 0.8115 0.4362 0.8800; neighbours 3 O at 1.33–1.42 Å
B ×4 at 0.6723 0.3959 0.1376; neighbours 3 O at 1.34–1.41 Å
O ×4 at 0.2697 0.4966 0.6190; neighbours 1 B at 1.34 Å, 1 Li at 1.88 Å, 1 Mn at 2.04 Å
O ×4 at 0.2808 0.4093 0.6579; neighbours 1 B at 1.39 Å, 2 Mn at 2.01–2.16 Å
O ×4 at 0.2145 0.4235 0.3181; neighbours 1 B at 1.40 Å, 2 Mn at 1.94–2.17 Å
O ×4 at 0.2452 0.3385 0.3765; neighbours 1 B at 1.34 Å, 1 Li at 1.89 Å, 1 Mn at 1.99 Å
O ×4 at 0.2488 0.2286 0.8361; neighbours 1 B at 1.39 Å, 1 Li at 1.94 Å, 2 Mn at 1.99–2.28 Å
O ×4 at 0.1881 0.3151 0.8581; neighbours 1 B at 1.34 Å, 1 Li at 1.85 Å, 1 Mn at 2.04 Å
O ×4 at 0.1041 0.2194 0.4028; neighbours 1 B at 1.40 Å, 2 Mn at 1.97–2.19 Å, 1 Li at 2.05 Å
O ×4 at 0.0983 0.1069 0.9293; neighbours 1 B at 1.42 Å, 2 Mn at 1.91–2.18 Å, 1 Li at 2.26 Å
O ×4 at 0.0402 0.4258 0.9471; neighbours 1 B at 1.38 Å, 2 Mn at 1.91–2.04 Å
O ×4 at 0.9481 0.2377 0.0529; neighbours 1 B at 1.38 Å, 2 Mn at 1.89–2.07 Å
O ×4 at 0.9366 0.1035 0.5727; neighbours 1 B at 1.37 Å, 2 Mn at 1.90–2.21 Å
O ×4 at 0.8861 0.4489 0.5888; neighbours 1 B at 1.42 Å, 2 Mn at 1.97–2.15 Å, 1 Li at 2.06 Å
O ×4 at 0.7850 0.4414 0.1717; neighbours 1 B at 1.41 Å, 1 Li at 1.90 Å, 2 Mn at 1.93–2.11 Å
O ×4 at 0.8017 0.3543 0.1656; neighbours 1 B at 1.34 Å, 1 Li at 1.93 Å, 1 Mn at 2.00 Å
O ×4 at 0.8151 0.2392 0.6832; neighbours 1 B at 1.40 Å, 2 Mn at 1.92–2.10 Å
O ×4 at 0.7439 0.3240 0.6327; neighbours 1 B at 1.34 Å, 1 Li at 1.90 Å, 1 Mn at 1.94 Å
O ×4 at 0.7166 0.3956 0.8052; neighbours 1 B at 1.42 Å, 1 Li at 1.91 Å, 2 Mn at 1.92–2.13 Å
O ×4 at 0.6848 0.4787 0.8895; neighbours 1 B at 1.33 Å, 1 Mn at 2.01 Å, 1 Li at 2.02 Å
Volume 117.9 Å³ per formula unit, formation energy -2522 kJ/mol

### Li3Mn4B4O12
Space group P1 (No. 1), 69 atoms in the conventional cell
Cell: a = 5.189 Å, b = 10.095 Å, c = 13.699 Å, α = 91.03 °, β = 100.50 °, γ = 91.62 °
Li: neighbours 4 O at 1.85–2.18 Å
Mn: neighbours 5 O at 1.86–2.33 Å
B: neighbours 3 O at 1.34–1.43 Å
O: neighbours 1 B at 1.34–1.43 Å, 1 to 2 Mn at 1.86–2.33 Å, 0 to 2 Li at 1.85–2.18 Å
Volume 235.0 Å³ per formula unit, formation energy -5387 kJ/mol

### Li2Mn3B3O9
Space group P1 (No. 1), 68 atoms in the conventional cell
Cell: a = 6.120 Å, b = 8.628 Å, c = 13.935 Å, α = 89.30 °, β = 89.80 °, γ = 70.01 °
Li: neighbours 4 to 5 O at 1.86–2.46 Å
Mn: neighbours 5 to 6 O at 1.89–2.70 Å
B: neighbours 3 O at 1.33–1.40 Å
O: neighbours 1 B at 1.33–1.40 Å, 0 to 2 Li at 1.86–2.46 Å, 1 to 2 Mn at 1.89–2.70 Å
Volume 172.9 Å³ per formula unit, formation energy -3922 kJ/mol

### Li3Mn4B4O12
Space group P1 (No. 1), 46 atoms in the conventional cell
Cell: a = 7.690 Å, b = 8.066 Å, c = 9.032 Å, α = 67.09 °, β = 65.95 °, γ = 80.05 °
Li ×1 at 0.1107 0.1852 0.1539; neighbours 4 O at 1.88–2.06 Å
Li ×1 at 0.3863 0.2860 0.8513; neighbours 4 O at 1.89–2.00 Å
Li ×1 at 0.1097 0.5412 0.3614; neighbours 4 O at 1.90–1.96 Å
Li ×1 at 0.3604 0.9550 0.6497; neighbours 4 O at 1.86–2.02 Å
Li ×1 at 0.6373 0.0519 0.3578; neighbours 4 O at 1.89–2.02 Å
Li ×1 at 0.8617 0.7982 0.8653; neighbours 4 O at 1.89–1.98 Å
Mn ×1 at 0.0571 0.1790 0.5093; neighbours 5 O at 2.01–2.24 Å
Mn ×1 at 0.1728 0.5742 0.9949; neighbours 5 O at 2.06–2.26 Å
Mn ×1 at 0.6803 0.0734 0.0188; neighbours 5 O at 1.89–2.08 Å
Mn ×1 at 0.4200 0.3404 0.4933; neighbours 5 O at 2.07–2.32 Å
Mn ×1 at 0.5897 0.6626 0.4874; neighbours 5 O at 2.05–2.37 Å
Mn ×1 at 0.3464 0.8948 0.0059; neighbours 5 O at 2.07–2.29 Å
Mn ×1 at 0.8091 0.4317 0.9983; neighbours 5 O at 2.04–2.24 Å
Mn ×1 at 0.9350 0.8227 0.5071; neighbours 5 O at 1.91–2.07 Å
B ×1 at 0.0778 0.1585 0.8450; neighbours 3 O at 1.36–1.41 Å
B ×1 at 0.1715 0.5775 0.6670; neighbours 3 O at 1.38 Å
B ×1 at 0.6689 0.0710 0.6733; neighbours 3 O at 1.36–1.40 Å
B ×1 at 0.4081 0.3160 0.1725; neighbours 3 O at 1.36–1.40 Å
B ×1 at 0.5856 0.6955 0.8105; neighbours 3 O at 1.35–1.40 Å
B ×1 at 0.3362 0.9329 0.3330; neighbours 3 O at 1.35–1.41 Å
B ×1 at 0.8244 0.4261 0.3223; neighbours 3 O at 1.36–1.39 Å
B ×1 at 0.9330 0.8296 0.1660; neighbours 3 O at 1.37 Å
O ×1 at 0.1655 0.1232 0.9584; neighbours 1 B at 1.36 Å, 2 Li at 1.88–2.00 Å, 1 Mn at 2.12 Å
O ×1 at 0.0544 0.6162 0.8128; neighbours 1 B at 1.38 Å, 1 Li at 1.95 Å, 2 Mn at 2.08–2.24 Å
O ×1 at 0.1746 0.1414 0.6859; neighbours 1 B at 1.37 Å, 1 Li at 1.92 Å, 2 Mn at 2.04–2.32 Å
O ×1 at 0.1446 0.9901 0.3621; neighbours 1 B at 1.41 Å, 2 Mn at 1.95–2.24 Å, 1 Li at 2.01 Å
O ×1 at 0.1194 0.6261 0.5265; neighbours 1 B at 1.38 Å, 1 Li at 1.90 Å, 1 Mn at 1.94 Å
O ×1 at 0.3425 0.4852 0.6614; neighbours 1 B at 1.39 Å, 1 Li at 1.94 Å, 2 Mn at 2.10–2.21 Å
O ×1 at 0.0997 0.7282 0.1542; neighbours 1 B at 1.38 Å, 1 Li at 1.91 Å, 2 Mn at 2.10–2.15 Å
O ×1 at 0.5814 0.1019 0.8269; neighbours 1 B at 1.37 Å, 1 Li at 1.93 Å, 2 Mn at 2.08–2.29 Å
O ×1 at 0.3012 0.3521 0.3212; neighbours 1 B at 1.37 Å, 1 Li at 1.96 Å, 2 Mn at 2.07–2.20 Å
O ×1 at 0.4020 0.7606 0.8298; neighbours 1 B at 1.38 Å, 1 Li at 1.86 Å, 2 Mn at 2.12–2.15 Å
O ×1 at 0.5873 0.1115 0.5548; neighbours 1 B at 1.36 Å, 2 Li at 1.89–2.02 Å, 1 Mn at 2.08 Å
O ×1 at 0.3425 0.3477 0.0452; neighbours 1 B at 1.36 Å, 2 Li at 1.89–2.06 Å, 1 Mn at 2.06 Å
O ×1 at 0.6429 0.6547 0.9433; neighbours 1 B at 1.35 Å, 1 Li at 1.93 Å, 1 Mn at 2.04 Å
O ×1 at 0.4098 0.8940 0.4554; neighbours 1 B at 1.35 Å, 2 Li at 1.88–2.02 Å, 1 Mn at 2.12 Å
O ×1 at 0.5864 0.2320 0.1586; neighbours 1 B at 1.40 Å, 1 Li at 1.96 Å, 2 Mn at 1.99–2.18 Å
O ×1 at 0.7081 0.6857 0.6493; neighbours 1 B at 1.40 Å, 2 Mn at 1.91–2.09 Å
O ×1 at 0.4497 0.9351 0.1677; neighbours 1 B at 1.38 Å, 2 Mn at 1.94–2.07 Å
O ×1 at 0.8900 0.2294 0.8837; neighbours 1 B at 1.41 Å, 2 Mn at 1.89–2.14 Å
O ×1 at 0.6503 0.5113 0.3346; neighbours 1 B at 1.38 Å, 2 Mn at 2.05–2.08 Å
O ×1 at 0.8916 0.3966 0.4488; neighbours 1 B at 1.36 Å, 1 Li at 1.92 Å, 1 Mn at 2.01 Å
O ×1 at 0.8446 0.9789 0.6478; neighbours 1 B at 1.40 Å, 2 Mn at 1.98–2.12 Å, 1 Li at 1.98 Å
O ×1 at 0.8352 0.8765 0.3112; neighbours 1 B at 1.38 Å, 1 Li at 1.92 Å, 2 Mn at 2.07–2.37 Å
O ×1 at 0.9324 0.3800 0.1768; neighbours 1 B at 1.39 Å, 1 Li at 1.91 Å, 2 Mn at 2.06–2.26 Å
O ×1 at 0.8627 0.8746 0.0375; neighbours 1 B at 1.37 Å, 1 Li at 1.89 Å, 1 Mn at 1.94 Å
Volume 235.6 Å³ per formula unit, formation energy -5393 kJ/mol

### Li5Mn6B6O18
Space group P1 (No. 1), 70 atoms in the conventional cell
Cell: a = 8.676 Å, b = 8.720 Å, c = 10.242 Å, α = 98.29 °, β = 98.84 °, γ = 108.65 °
Li: neighbours 4 O at 1.83–2.10 Å
Mn: neighbours 5 O at 1.89–2.28 Å
B: neighbours 3 O at 1.34–1.41 Å
O: neighbours 1 B at 1.34–1.41 Å, 0 to 2 Li at 1.83–2.10 Å, 1 to 2 Mn at 1.89–2.28 Å
Volume 354.9 Å³ per formula unit, formation energy -8253 kJ/mol

### Li3Mn4B4O12
Space group P-1 (No. 2), 46 atoms in the conventional cell
Cell: a = 5.180 Å, b = 6.068 Å, c = 15.338 Å, α = 79.10 °, β = 87.40 °, γ = 88.51 °
Li ×2 at 0.3314 0.6163 0.5332; neighbours 4 O at 1.89–2.02 Å
Li ×2 at 0.1559 0.8849 0.2292; neighbours 4 O at 1.86–1.97 Å
Li ×2 at 0.6784 0.3795 0.9695; neighbours 4 O at 1.90–2.01 Å
Mn ×2 at 0.8371 0.8425 0.4567; neighbours 5 O at 2.06–2.31 Å
Mn ×2 at 0.1692 0.1660 0.0404; neighbours 5 O at 2.07–2.27 Å
Mn ×2 at 0.6559 0.6800 0.2823; neighbours 5 O at 1.90–2.06 Å
Mn ×2 at 0.3240 0.3183 0.2201; neighbours 5 O at 2.04–2.24 Å
B ×2 at 0.3251 0.9627 0.3797; neighbours 3 O at 1.34–1.40 Å
B ×2 at 0.1656 0.5107 0.3740; neighbours 3 O at 1.36–1.40 Å
B ×2 at 0.6693 0.0077 0.1232; neighbours 3 O at 1.37–1.39 Å
B ×2 at 0.8250 0.5013 0.1285; neighbours 3 O at 1.37–1.40 Å
O ×2 at 0.0963 0.4494 0.6190; neighbours 1 B at 1.38 Å, 1 Li at 1.91 Å, 2 Mn at 2.06–2.31 Å
O ×2 at 0.2347 0.9000 0.4675; neighbours 1 B at 1.39 Å, 1 Li at 1.89 Å, 2 Mn at 2.12–2.13 Å
O ×2 at 0.6920 0.5870 0.5562; neighbours 1 B at 1.36 Å, 2 Li at 1.91–2.02 Å, 1 Mn at 2.09 Å
O ×2 at 0.5748 0.8933 0.3579; neighbours 1 B at 1.40 Å, 2 Mn at 1.92–2.06 Å
O ×2 at 0.8261 0.8885 0.1855; neighbours 1 B at 1.37 Å, 1 Li at 1.86 Å, 1 Mn at 1.95 Å
O ×2 at 0.7751 0.0943 0.0393; neighbours 1 B at 1.39 Å, 1 Li at 1.92 Å, 2 Mn at 2.10–2.18 Å
O ×2 at 0.2892 0.5932 0.2917; neighbours 1 B at 1.40 Å, 1 Li at 1.97 Å, 2 Mn at 1.98–2.16 Å
O ×2 at 0.4112 0.0451 0.1431; neighbours 1 B at 1.38 Å, 1 Li at 1.96 Å, 2 Mn at 2.07–2.24 Å
O ×2 at 0.3235 0.4151 0.9423; neighbours 1 B at 1.37 Å, 2 Li at 1.90–2.01 Å, 1 Mn at 2.07 Å
O ×2 at 0.1701 0.0745 0.3176; neighbours 1 B at 1.34 Å, 1 Li at 1.94 Å, 1 Mn at 2.04 Å
O ×2 at 0.0823 0.4474 0.1166; neighbours 1 B at 1.38 Å, 1 Li at 1.94 Å, 2 Mn at 2.09–2.27 Å
O ×2 at 0.7047 0.4519 0.2136; neighbours 1 B at 1.40 Å, 2 Mn at 1.90–2.14 Å
Volume 236.4 Å³ per formula unit, formation energy -5403 kJ/mol